## Crystal structures (computed, ±0.05 eV/atom)

### CoN12
Space group P1 (No. 1), 26 atoms in the conventional cell
Cell: a = 6.551 Å, b = 7.056 Å, c = 10.021 Å, α = 102.07 °, β = 107.24 °, γ = 104.94 °
Co ×1; neighbours 5 N at 1.55–1.93 Å
Co ×1; neighbours 4 N at 1.59–1.87 Å
N ×1; neighbours 1 N at 1.22 Å, 1 Co at 1.93 Å
N ×1; neighbours 1 N at 1.23 Å, 1 Co at 1.93 Å
N ×1; neighbours 2 N at 1.14–1.22 Å
N ×1; neighbours 2 N at 1.14–1.23 Å
N ×1; neighbours 1 N at 1.14 Å
N ×1; neighbours 1 N at 1.14 Å
N ×1; neighbours 1 N at 1.23 Å, 1 Co at 1.91 Å
N ×1; neighbours 1 N at 1.22 Å, 1 Co at 1.90 Å
N ×1; neighbours 2 N at 1.14–1.23 Å
N ×1; neighbours 2 N at 1.14–1.22 Å
N ×1; neighbours 1 N at 1.14 Å
N ×1; neighbours 1 N at 1.14 Å
N ×1; neighbours 1 N at 1.22 Å, 1 Co at 1.87 Å
N ×1; neighbours 1 N at 1.23 Å, 1 Co at 1.87 Å
N ×1; neighbours 2 N at 1.14–1.22 Å
N ×1; neighbours 2 N at 1.14–1.23 Å
N ×1; neighbours 1 N at 1.14 Å
N ×1; neighbours 1 N at 1.14 Å
N ×1
N ×1; neighbours 1 Co at 1.55 Å
N ×1; neighbours 1 N at 1.10 Å
N ×1; neighbours 1 Co at 1.59 Å
N ×1; neighbours 1 Co at 1.60 Å
N ×1; neighbours 1 N at 1.10 Å
Volume 203.3 Å³ per formula unit, formation energy 1.369 eV/atom

### CoN
Space group Amm2 (No. 38), 4 atoms in the conventional cell
Cell: a = 2.709 Å, b = 3.654 Å, c = 3.898 Å
Co ×2; neighbours 4 N at 1.78–2.12 Å
N ×2; neighbours 4 Co at 1.78–2.12 Å
Volume 19.3 Å³ per formula unit, formation energy 0.649 eV/atom

### CoN12
Space group P-1 (No. 2), 26 atoms in the conventional cell
Cell: a = 7.358 Å, b = 7.849 Å, c = 8.616 Å, α = 103.42 °, β = 92.36 °, γ = 108.65 °
Co ×1; neighbours 6 N at 1.94–2.32 Å
Co ×1; neighbours 6 N at 1.98–2.38 Å
N ×2; neighbours 1 N at 1.09 Å, 1 Co at 2.30 Å
N ×2; neighbours 1 N at 1.10 Å
N ×2; neighbours 1 N at 1.10 Å, 1 Co at 2.32 Å
N ×2; neighbours 1 N at 1.18 Å, 1 Co at 1.94 Å
N ×2; neighbours 2 N at 1.16–1.18 Å
N ×2; neighbours 1 N at 1.16 Å, 1 Co at 2.18 Å
N ×2; neighbours 1 N at 1.20 Å, 1 Co at 1.98 Å
N ×2; neighbours 2 N at 1.16–1.20 Å
N ×2; neighbours 1 N at 1.16 Å
N ×2; neighbours 1 N at 1.09 Å
N ×2; neighbours 1 N at 1.10 Å, 1 Co at 2.38 Å
N ×2; neighbours 1 N at 1.10 Å
Volume 227.5 Å³ per formula unit, formation energy 0.474 eV/atom

### Co3N
Space group P6_322 (No. 182), 8 atoms in the conventional cell
Cell: a = 4.541 Å, c = 4.315 Å
Co ×6; neighbours 2 N at 1.87 Å, 2 Co at 2.57 Å
N ×2; neighbours 6 Co at 1.87 Å
Volume 38.5 Å³ per formula unit, formation energy 0.082 eV/atom